Crystal structures (calculated, from a machine-learned potential, ±0.05 eV per atom)

### YTmRu2
Space group Fm-3m (No. 225), 16 atoms in the conventional cell
Cell: a = 6.708 Å
Y ×4 at 0.0000 0.5000 0.5000; neighbours 8 Ru at 2.90 Å, 6 Tm at 3.35 Å, 12 Y at 4.74 Å
Tm ×4 at 0.5000 0.0000 0.0000; neighbours 8 Ru at 2.90 Å, 6 Y at 3.35 Å, 12 Tm at 4.74 Å
Ru ×8 at 0.2500 0.7500 0.7500; neighbours 4 Tm at 2.90 Å, 4 Y at 2.90 Å, 6 Ru at 3.35 Å
Volume 75.5 Å³ per formula unit, formation energy -1.23 eV per formula unit

### RbReN2
Space group Pbcm (No. 57), 32 atoms in the conventional cell
Cell: a = 7.828 Å, b = 6.200 Å, c = 12.290 Å
Rb ×4 at 0.1353 0.2500 0.0000; neighbours 10 N at 3.17–3.76 Å
Rb ×4 at 0.3945 0.4096 0.2500; neighbours 7 N at 3.01–3.37 Å
Re ×4 at 0.3675 0.7500 0.0000; neighbours 4 N at 1.86 Å
Re ×4 at 0.1128 0.8564 0.2500; neighbours 4 N at 1.86–1.89 Å
N ×4 at 0.0673 0.1551 0.2500; neighbours 2 Re at 1.88 Å, 3 Rb at 3.01–3.17 Å
N ×8 at 0.2343 0.7895 0.3755; neighbours 2 Re at 1.86 Å, 5 Rb at 3.08–3.76 Å
N ×4 at 0.5000 0.5000 0.5000; neighbours 2 Re at 1.86 Å, 4 Rb at 3.23–3.25 Å
Volume 74.6 Å³ per formula unit, formation energy -0.17 eV per formula unit

---

Crystal structure (±0.05 eV/atom)

### Co3Ga
Space group Fm-3m (No. 225), 16 atoms in the conventional cell
Cell: a = 5.681 Å
Ga ×4 at 0.0000 0.5000 0.5000
Co ×8 at 0.2500 0.7500 0.2500
Co ×4 at 0.0000 0.0000 0.5000
Volume 45.8 Å³ per formula unit, formation energy -0.137 eV/atom